Crystal structure (computed, from a machine-learned potential, ±3 kJ/mol per atom)

MgLaB5O10
Space group P2_1/c (No. 14), 68 atoms in the conventional cell
Cell: a = 8.765 Å, b = 7.584 Å, c = 12.612 Å, β = 131.56 °
La ×4 at 0.0520 0.1892 0.7344
Mg ×4 at 0.5113 0.4126 0.6203
B ×4 at 0.0981 0.6708 0.1119
B ×4 at 0.5116 0.8145 0.5842
B ×4 at 0.2678 0.4661 0.0514
B ×4 at 0.3584 0.9151 0.2706
B ×4 at 0.1600 0.9072 0.0106
O ×4 at 0.3266 0.4228 0.8170
O ×4 at 0.7687 0.4790 0.8548
O ×4 at 0.0315 0.7803 0.9929
O ×4 at 0.8756 0.0343 0.1047
O ×4 at 0.2190 0.7759 0.2437
O ×4 at 0.6830 0.3723 0.9899
O ×4 at 0.5615 0.6516 0.5693
O ×4 at 0.0815 0.1048 0.4127
O ×4 at 0.4366 0.3439 0.1232
O ×4 at 0.3257 0.5369 0.6430
Volume 156.8 Å³ per formula unit, formation energy −4997 kJ/mol